BaMg14Mo polymorphs (computed, machine-learned potential, ±7 meV/atom)

a) Amm2, 377.9 Å³ per formula unit, energy above the lowest 0 meV/atom
   Ba: 14 Mg at 3.18–4.15 Å, 2 Mo at 3.20 Å
   Mg: 6 to 12 Mg at 2.99–3.48 Å, 0 to 2 Mo at 2.88–3.65 Å, 0 to 2 Ba at 3.18–4.15 Å
   Mo: 10 Mg at 2.88–3.65 Å, 2 Ba at 3.20 Å

b) P-6m2, 379.4 Å³ per formula unit, energy above the lowest 1 meV/atom
   Ba: 12 Mg at 3.25–3.41 Å
   Mg: 10 to 12 Mg at 3.00–3.43 Å, 0 to 2 Ba at 3.25–3.41 Å, 0 to 2 Mo at 2.95–3.25 Å
   Mo: 12 Mg at 2.95–3.25 Å

* * *

BaMg14Ni polymorphs (±10 kJ/mol)

a) P-6m2, 378.8 Å³ per formula unit, relative energy 48.3 kJ/mol
   Ba: 12 Mg at 3.24–3.45 Å
   Mg: 10 to 12 Mg at 2.99–3.47 Å, 0 to 2 Ni at 2.92–3.24 Å, 0 to 2 Ba at 3.24–3.45 Å
   Ni: 12 Mg at 2.92–3.24 Å

b) Amm2, 380.6 Å³ per formula unit, relative energy 0.0 kJ/mol
   Ba: 2 Ni at 3.16 Å, 14 Mg at 3.29–3.97 Å
   Mg: 7 to 12 Mg at 2.96–3.49 Å, 0 to 1 Ni at 2.68–3.15 Å, 0 to 2 Ba at 3.29–3.97 Å
   Ni: 8 Mg at 2.68–3.15 Å, 2 Ba at 3.16 Å